## Crystal structures (computed, from a machine-learned potential, ±0.03 eV/atom)

### VSe2O6
Space group P4cc (No. 103), 72 atoms in the conventional cell
Cell: a = 11.165 Å, c = 7.814 Å
V ×4 at 0.5000 0.0000 0.0992; neighbours 6 O at 1.61–2.30 Å
V ×2 at 0.0000 0.0000 0.4248; neighbours 6 O at 1.63–2.28 Å
V ×2 at 0.5000 0.5000 0.6717; neighbours 6 O at 1.63–2.28 Å
Se ×8 at 0.1326 0.2175 0.6038; neighbours 3 O at 1.64–1.82 Å
Se ×8 at 0.6037 0.7403 0.5005; neighbours 3 O at 1.67–1.78 Å
O ×8 at 0.7564 0.7541 0.4376; neighbours 2 Se at 1.78–1.82 Å
O ×2 at 0.0000 0.0000 0.2163; neighbours 2 V at 1.63–2.28 Å
O ×8 at 0.1739 0.9762 0.4673; neighbours 1 Se at 1.69 Å, 1 V at 1.99 Å
O ×2 at 0.5000 0.5000 0.3799; neighbours 2 V at 1.63–2.28 Å
O ×8 at 0.6205 0.3745 0.6289; neighbours 1 Se at 1.69 Å, 1 V at 1.97 Å
O ×4 at 0.5000 0.0000 0.3936; neighbours 2 V at 1.61–2.30 Å
O ×8 at 0.0969 0.3557 0.6553; neighbours 1 Se at 1.64 Å, 1 V at 1.99 Å
O ×8 at 0.8509 0.4050 0.6429; neighbours 1 Se at 1.67 Å, 1 V at 2.00 Å
Volume 121.8 Å³ per formula unit, formation energy -1.417 eV/atom

### V2Se2O9
Space group P2_1/c (No. 14), 52 atoms in the conventional cell
Cell: a = 7.138 Å, b = 7.038 Å, c = 13.913 Å, β = 101.51 °
V ×4 at 0.9627 0.1654 0.5720; neighbours 6 O at 1.58–2.37 Å
V ×4 at 0.3887 0.8795 0.6345; neighbours 5 O at 1.58–1.93 Å
Se ×4 at 0.3944 0.3245 0.6259; neighbours 3 O at 1.69–1.72 Å
Se ×4 at 0.9651 0.7242 0.6440; neighbours 3 O at 1.70 Å
O ×4 at 0.9104 0.6979 0.5199; neighbours 1 Se at 1.70 Å, 1 V at 1.96 Å
O ×4 at 0.5028 0.1103 0.6122; neighbours 1 Se at 1.72 Å, 1 V at 1.87 Å
O ×4 at 0.1842 0.9431 0.5308; neighbours 3 V at 1.77–2.37 Å
O ×4 at 0.8307 0.3242 0.6044; neighbours 1 V at 1.58 Å
O ×4 at 0.2027 0.2383 0.6658; neighbours 1 Se at 1.69 Å, 1 V at 2.00 Å
O ×4 at 0.9430 0.9632 0.6609; neighbours 1 Se at 1.71 Å, 1 V at 1.91 Å
O ×4 at 0.5307 0.4076 0.7313; neighbours 1 Se at 1.69 Å, 1 V at 1.85 Å
O ×4 at 0.2070 0.6971 0.6649; neighbours 1 Se at 1.70 Å, 1 V at 1.93 Å
O ×4 at 0.5279 0.7382 0.5956; neighbours 1 V at 1.58 Å
Volume 171.2 Å³ per formula unit, formation energy -1.647 eV/atom

### V2Se2O11
Space group C2/c (No. 15), 60 atoms in the conventional cell
Cell: a = 15.371 Å, b = 5.519 Å, c = 9.641 Å, β = 112.22 °
V ×8 at 0.6216 0.5898 0.2889; neighbours 6 O at 1.57–2.26 Å
Se ×8 at 0.6464 0.1287 0.0979; neighbours 4 O at 1.61–1.65 Å
O ×4 at 0.5000 0.3904 0.7500; neighbours 2 V at 1.76 Å
O ×8 at 0.6540 0.3883 0.4130; neighbours 1 V at 1.57 Å
O ×8 at 0.6496 0.1279 0.9287; neighbours 1 Se at 1.65 Å, 1 V at 2.00 Å
O ×8 at 0.5934 0.3822 0.1122; neighbours 1 Se at 1.65 Å, 1 V at 1.96 Å
O ×8 at 0.7542 0.1451 0.2242; neighbours 1 Se at 1.65 Å, 1 V at 1.98 Å
O ×8 at 0.5902 0.8960 0.1207; neighbours 1 Se at 1.61 Å, 1 V at 2.26 Å
Volume 189.3 Å³ per formula unit, formation energy -1.440 eV/atom

### YVSe2O8
Space group Pc (No. 7), 24 atoms in the conventional cell
Cell: a = 5.382 Å, b = 10.347 Å, c = 7.558 Å, β = 133.69 °
Y ×2 at 0.6804 0.0013 0.8382; neighbours 8 O at 2.30–2.37 Å
V ×2 at 0.7161 0.5059 0.8869; neighbours 6 O at 1.64–2.28 Å
Se ×2 at 0.3897 0.7238 0.4461; neighbours 3 O at 1.69–1.73 Å
Se ×2 at 0.3092 0.7976 0.9037; neighbours 3 O at 1.70–1.72 Å
O ×2 at 0.6391 0.6759 0.7425; neighbours 1 Se at 1.71 Å, 1 V at 1.96 Å
O ×2 at 0.6285 0.3239 0.8823; neighbours 1 Se at 1.73 Å, 1 V at 1.94 Å
O ×2 at 0.1341 0.4990 0.0657; neighbours 2 V at 1.64–2.28 Å
O ×2 at 0.6611 0.5465 0.0686; neighbours 2 V at 1.65–2.28 Å
O ×2 at 0.5192 0.8799 0.5084; neighbours 1 Se at 1.69 Å, 2 Y at 2.34–2.36 Å
O ×2 at 0.7152 0.8630 0.1044; neighbours 1 Se at 1.72 Å, 2 Y at 2.36 Å
O ×2 at 0.1702 0.8873 0.0091; neighbours 1 Se at 1.70 Å, 2 Y at 2.30–2.37 Å
O ×2 at 0.1722 0.1127 0.1617; neighbours 1 Se at 1.70 Å, 2 Y at 2.32–2.37 Å
Volume 152.2 Å³ per formula unit, formation energy -2.066 eV/atom

* * *

## Crystal structures (±0.03 eV per atom)

### ZnVSe2O7
Space group P2_1/c (No. 14), 44 atoms in the conventional cell
Cell: a = 7.413 Å, b = 12.465 Å, c = 7.720 Å, β = 121.06 °
V ×4 at 0.4620 0.7549 0.7239; neighbours 6 O at 1.62–2.28 Å
Zn ×4 at 0.7853 0.9913 0.9919; neighbours 5 O at 1.95–2.15 Å
Se ×4 at 0.3400 0.4888 0.1590; neighbours 3 O at 1.66–1.74 Å
Se ×4 at 0.0380 0.2325 0.1068; neighbours 3 O at 1.69–1.72 Å
O ×4 at 0.4415 0.9052 0.2153; neighbours 1 Se at 1.74 Å, 1 V at 2.00 Å, 1 Zn at 2.07 Å
O ×4 at 0.8397 0.2286 0.3771; neighbours 1 Se at 1.69 Å, 1 V at 1.96 Å
O ×4 at 0.5347 0.2711 0.9821; neighbours 2 V at 1.62–2.28 Å
O ×4 at 0.1825 0.4595 0.2456; neighbours 1 Se at 1.66 Å, 1 Zn at 1.95 Å
O ×4 at 0.9664 0.5950 0.4208; neighbours 1 Se at 1.72 Å, 2 Zn at 2.01–2.06 Å
O ×4 at 0.2376 0.2626 0.0695; neighbours 1 Se at 1.69 Å, 1 V at 1.97 Å
O ×4 at 0.4927 0.9080 0.8121; neighbours 1 Se at 1.72 Å, 1 V at 2.00 Å, 1 Zn at 2.15 Å
Volume 152.8 Å³ per formula unit, formation energy -17.08 eV per formula unit

### Y2Se3O12
Space group C2/c (No. 15), 68 atoms in the conventional cell
Cell: a = 7.010 Å, b = 11.418 Å, c = 11.104 Å, β = 108.30 °
Y ×8 at 0.8256 0.8752 0.9069; neighbours 8 O at 2.26–2.51 Å
Se ×8 at 0.6671 0.8803 0.5764; neighbours 4 O at 1.62–1.67 Å
Se ×4 at 0.5000 0.6324 0.7500; neighbours 4 O at 1.62–1.66 Å
O ×8 at 0.6800 0.9464 0.7093; neighbours 1 Se at 1.63 Å, 1 Y at 2.26 Å
O ×8 at 0.7051 0.7086 0.7884; neighbours 1 Se at 1.62 Å, 1 Y at 2.32 Å
O ×8 at 0.4938 0.5526 0.6239; neighbours 1 Se at 1.66 Å, 2 Y at 2.47 Å
O ×8 at 0.6554 0.0343 0.9577; neighbours 1 Se at 1.62 Å, 1 Y at 2.34 Å
O ×8 at 0.4575 0.8007 0.5426; neighbours 1 Se at 1.67 Å, 2 Y at 2.38–2.51 Å
O ×8 at 0.6258 0.3046 0.8930; neighbours 1 Se at 1.63 Å, 1 Y at 2.30 Å
Volume 211.0 Å³ per formula unit, formation energy -31.06 eV per formula unit

### Y2Se3O20
Space group P-1 (No. 2), 50 atoms in the conventional cell
Cell: a = 6.204 Å, b = 6.213 Å, c = 21.097 Å, α = 88.41 °, β = 88.34 °, γ = 65.35 °
Y ×2 at 0.6738 0.6747 0.3898; neighbours 8 O at 2.22–2.93 Å
Y ×2 at 0.8228 0.8283 0.1102; neighbours 8 O at 2.22–2.93 Å
Se ×2 at 0.1831 0.1743 0.0699; neighbours 4 O at 1.62 Å
Se ×2 at 0.3281 0.3140 0.4302; neighbours 4 O at 1.62 Å
Se ×2 at 0.7375 0.7616 0.2500; neighbours 4 O at 1.64 Å
O ×2 at 0.3501 0.4594 0.2108; neighbours 1 O at 1.21 Å
O ×2 at 0.0426 0.1499 0.2876; neighbours 1 O at 1.21 Å
O ×2 at 0.2538 0.6514 0.1856; neighbours 1 O at 1.21 Å, 1 Y at 2.93 Å
O ×2 at 0.8518 0.2443 0.3139; neighbours 1 O at 1.21 Å, 1 Y at 2.93 Å
O ×2 at 0.0663 0.4618 0.0747; neighbours 1 Se at 1.63 Å, 1 Y at 2.28 Å
O ×2 at 0.0403 0.4313 0.4251; neighbours 1 Se at 1.63 Å, 1 Y at 2.28 Å
O ×2 at 0.2200 0.1022 0.9956; neighbours 1 Se at 1.63 Å, 1 Y at 2.26 Å
O ×2 at 0.3989 0.2776 0.5045; neighbours 1 Se at 1.63 Å, 1 Y at 2.27 Å
O ×2 at 0.7221 0.9992 0.2111; neighbours 1 Se at 1.64 Å, 1 Y at 2.36 Å
O ×2 at 0.5009 0.7745 0.2892; neighbours 1 Se at 1.64 Å, 1 Y at 2.35 Å
O ×2 at 0.0147 0.0609 0.1041; neighbours 1 Se at 1.63 Å, 1 Y at 2.22 Å
O ×2 at 0.4428 0.4814 0.3961; neighbours 1 Se at 1.63 Å, 1 Y at 2.22 Å
O ×2 at 0.4353 0.0626 0.3940; neighbours 1 Se at 1.62 Å, 1 Y at 2.24 Å
O ×2 at 0.4347 0.0672 0.1060; neighbours 1 Se at 1.62 Å, 1 Y at 2.24 Å
O ×2 at 0.5348 0.6084 0.0721; neighbours 1 O at 1.20 Å, 1 Y at 2.81 Å
O ×2 at 0.8962 0.9623 0.4272; neighbours 1 O at 1.20 Å, 1 Y at 2.81 Å
O ×2 at 0.0978 0.8998 0.4436; neighbours 1 O at 1.20 Å
O ×2 at 0.5954 0.4058 0.0570; neighbours 1 O at 1.20 Å
O ×2 at 0.9279 0.6877 0.3083; neighbours 1 Se at 1.65 Å, 1 Y at 2.32 Å
O ×2 at 0.8115 0.5727 0.1914; neighbours 1 Se at 1.65 Å, 1 Y at 2.32 Å
Volume 369.3 Å³ per formula unit, formation energy -30.01 eV per formula unit

### Y2Se3O12
Space group Pbcn (No. 60), 68 atoms in the conventional cell
Cell: a = 12.990 Å, b = 9.570 Å, c = 9.614 Å
Y ×8 at 0.6192 0.2494 0.4607; neighbours 6 O at 2.21–2.24 Å
Se ×4 at 0.5000 0.0281 0.7500; neighbours 4 O at 1.62 Å
Se ×8 at 0.6475 0.4015 0.1194; neighbours 4 O at 1.62 Å
O ×8 at 0.5319 0.6569 0.5920; neighbours 1 Se at 1.62 Å, 1 Y at 2.22 Å
O ×8 at 0.5509 0.8738 0.1312; neighbours 1 Se at 1.62 Å, 1 Y at 2.21 Å
O ×8 at 0.5896 0.0690 0.3172; neighbours 1 Se at 1.62 Å, 1 Y at 2.24 Å
O ×8 at 0.6491 0.4298 0.6022; neighbours 1 Se at 1.62 Å, 1 Y at 2.23 Å
O ×8 at 0.6843 0.3625 0.2761; neighbours 1 Se at 1.62 Å, 1 Y at 2.24 Å
O ×8 at 0.7242 0.3310 0.0062; neighbours 1 Se at 1.62 Å, 1 Y at 2.22 Å
Volume 298.8 Å³ per formula unit, formation energy -31.39 eV per formula unit